## Reactions of Ho2O3 with oxides of group 4 (calculated, from a machine-learned potential, ±0.18 eV)

element  reaction                   energy per formula unit of product (eV)
Ti       2 TiO2 + Ho2O3 = Ho2Ti2O7  -1.05
Zr       2 ZrO2 + Ho2O3 = Ho2Zr2O7  0.22
Hf       2 HfO2 + Ho2O3 = Ho2Hf2O7  0.07